## Crystal structure (computed, ±0.05 eV/atom)

### LiRh2N3
Space group Cmc2_1 (No. 36), 24 atoms in the conventional cell
Cell: a = 9.674 Å, b = 5.566 Å, c = 5.253 Å
Li ×4; neighbours 4 N at 2.02–2.07 Å
Rh ×8; neighbours 4 N at 1.86–1.97 Å
N ×8; neighbours 3 Rh at 1.96 Å, 1 Li at 2.06 Å
N ×4; neighbours 2 Rh at 1.86 Å, 2 Li at 2.02–2.07 Å
Volume 70.7 Å³ per formula unit, formation energy 0.573 eV/atom